Relaxed crystal structures (computed, ±0.03 eV per atom)

### BaSrPrSbO6
Space group F-43m (No. 216), 40 atoms in the conventional cell
Cell: a = 8.501 Å
Ba ×4 at 0.2500 0.7500 0.7500; neighbours 12 O at 3.01 Å
Sr ×4 at 0.7500 0.7500 0.7500; neighbours 12 O at 3.01 Å
Pr ×4 at 0.5000 0.5000 0.5000; neighbours 6 O at 2.28 Å
Sb ×4 at 0.0000 0.0000 0.0000; neighbours 6 O at 1.97 Å
O ×24 at 0.7683 0.5000 0.5000; neighbours 1 Sb at 1.97 Å, 1 Pr at 2.28 Å, 2 Sr at 3.01 Å, 2 Ba at 3.01 Å
Volume 153.6 Å³ per formula unit, formation energy -29.13 eV per formula unit

---

### Be2Pr2GeO7
Space group P-42_1m (No. 113), 24 atoms in the conventional cell
Cell: a = 7.567 Å, c = 4.878 Å
Pr ×4 at 0.6605 0.8395 0.0022; neighbours 8 O at 2.35–2.64 Å
Be ×4 at 0.3666 0.8666 0.5405; neighbours 4 O at 1.57–1.72 Å
Ge ×2 at 0.5000 0.5000 0.5000; neighbours 4 O at 1.74 Å
O ×8 at 0.9225 0.8269 0.2968; neighbours 1 Be at 1.72 Å, 1 Ge at 1.74 Å, 2 Pr at 2.45–2.64 Å
O ×2 at 0.0000 0.5000 0.3276; neighbours 2 Be at 1.57 Å, 2 Pr at 2.35 Å
O ×4 at 0.1416 0.3584 0.7830; neighbours 1 Be at 1.58 Å, 3 Pr at 2.37–2.52 Å
Volume 139.6 Å³ per formula unit, formation energy -38.59 eV per formula unit

---

### Na2CaMn3Si6O18
Space group P1 (No. 1), 30 atoms in the conventional cell
Cell: a = 6.513 Å, b = 7.097 Å, c = 7.435 Å, α = 79.81 °, β = 86.56 °, γ = 89.20 °
Na ×1 at 0.8772 0.7663 0.9212; neighbours 8 O at 2.24–2.74 Å
Na ×1 at 0.1277 0.2438 0.0795; neighbours 8 O at 2.18–3.04 Å
Ca ×1 at 0.3561 0.9086 0.3524; neighbours 7 O at 2.12–2.97 Å
Mn ×1 at 0.6349 0.5597 0.6618; neighbours 5 O at 1.98–2.26 Å
Mn ×1 at 0.3738 0.4255 0.3474; neighbours 6 O at 1.90–2.65 Å
Mn ×1 at 0.6497 0.0708 0.6505; neighbours 6 O at 1.88–2.57 Å
Si ×1 at 0.8399 0.9100 0.2912; neighbours 4 O at 1.55–1.67 Å
Si ×1 at 0.1559 0.0960 0.7278; neighbours 4 O at 1.60–1.66 Å
Si ×1 at 0.8595 0.4665 0.2874; neighbours 4 O at 1.60–1.68 Å
Si ×1 at 0.1427 0.5316 0.6990; neighbours 4 O at 1.56–1.65 Å
Si ×1 at 0.6431 0.2402 0.0436; neighbours 4 O at 1.62–1.65 Å
Si ×1 at 0.3581 0.7589 0.9522; neighbours 4 O at 1.59–1.66 Å
O ×1 at 0.8511 0.6970 0.2368; neighbours 2 Si at 1.61–1.63 Å, 1 Na at 2.31 Å
O ×1 at 0.1319 0.3057 0.7789; neighbours 2 Si at 1.60 Å, 1 Na at 2.20 Å
O ×1 at 0.5615 0.7849 0.8167; neighbours 1 Si at 1.61 Å, 2 Mn at 2.16–2.24 Å, 1 Na at 2.24 Å
O ×1 at 0.4369 0.2603 0.1732; neighbours 1 Si at 1.62 Å, 1 Mn at 1.92 Å, 1 Na at 2.18 Å, 1 Ca at 2.66 Å
O ×1 at 0.7264 0.0229 0.1066; neighbours 2 Si at 1.63–1.67 Å, 2 Na at 2.62–3.04 Å, 1 Ca at 2.97 Å
O ×1 at 0.2232 0.9606 0.9208; neighbours 2 Si at 1.66 Å, 2 Na at 2.56–2.66 Å
O ×1 at 0.8106 0.3946 0.0915; neighbours 2 Si at 1.65–1.68 Å, 2 Na at 2.32–2.74 Å
O ×1 at 0.2060 0.6078 0.8836; neighbours 2 Si at 1.64 Å, 2 Na at 2.43–2.77 Å
O ×1 at 0.0514 0.0029 0.3015; neighbours 1 Si at 1.55 Å, 1 Ca at 2.12 Å, 1 Na at 2.20 Å
O ×1 at 0.9309 0.0300 0.6896; neighbours 1 Si at 1.60 Å, 1 Mn at 1.88 Å, 1 Na at 2.32 Å
O ×1 at 0.6149 0.2663 0.8246; neighbours 1 Si at 1.63 Å, 2 Mn at 2.06–2.22 Å
O ×1 at 0.3941 0.6879 0.1635; neighbours 1 Si at 1.59 Å, 1 Mn at 2.11 Å, 1 Ca at 2.28 Å
O ×1 at 0.0845 0.3942 0.3415; neighbours 1 Si at 1.60 Å, 1 Mn at 1.90 Å, 1 Na at 2.38 Å
O ×1 at 0.9314 0.6209 0.6387; neighbours 1 Si at 1.56 Å, 1 Mn at 1.98 Å, 1 Na at 2.50 Å
O ×1 at 0.3554 0.0988 0.5841; neighbours 1 Si at 1.63 Å, 2 Mn at 2.01–2.65 Å, 1 Ca at 2.37 Å
O ×1 at 0.6731 0.9178 0.4609; neighbours 1 Si at 1.62 Å, 1 Mn at 1.92 Å, 1 Ca at 2.27 Å
O ×1 at 0.3355 0.5768 0.5443; neighbours 1 Si at 1.65 Å, 2 Mn at 1.97–2.18 Å, 1 Ca at 2.53 Å
O ×1 at 0.6627 0.3928 0.4292; neighbours 1 Si at 1.64 Å, 3 Mn at 2.01–2.57 Å
Volume 337.6 Å³ per formula unit, formation energy -85.03 eV per formula unit